Lowest-energy products of mixtures of solids, 0 K (computed)

HgBr2 + GeBr4: no products of lower energy found
CeI3 + TmI3: no products of lower energy found
Yb2S3 + SiS2: no products of lower energy found